Crystal structures (computed, ±0.03 eV/atom)

Na6Zn7SnS12O48
Space group P1 (No. 1), 222 atoms in the conventional cell
Cell: a = 8.605 Å, b = 14.921 Å, c = 21.690 Å, α = 89.96 °, β = 89.77 °, γ = 89.98 °
Na: neighbours 6 to 9 O at 2.28–3.03 Å
Zn: neighbours 6 O at 1.97–2.26 Å
Sn: neighbours 6 O at 1.99–2.05 Å
S: neighbours 4 O at 1.44–1.53 Å
O: neighbours 1 S at 1.44–1.53 Å, 0 to 1 Zn at 1.97–2.26 Å, 0 to 3 Na at 2.28–3.03 Å, 0 to 1 Sn at 1.99–2.05 Å
Volume 928.3 Å³ per formula unit, formation energy −1.799 eV/atom

---

Na2Zn3SnS6O24
Space group P3 (No. 143), 108 atoms in the conventional cell
Cell: a = 8.446 Å, c = 22.094 Å
Na ×1 at 0.0000 0.0000 0.5032; neighbours 6 O at 2.38–2.61 Å
Na ×1 at 0.0000 0.0000 0.0041; neighbours 6 O at 2.36–2.48 Å
Na ×1 at 0.6667 0.3333 0.8311; neighbours 6 O at 2.33–2.52 Å
Na ×1 at 0.6667 0.3333 0.3381; neighbours 6 O at 2.45–2.56 Å
Na ×1 at 0.3333 0.6667 0.1774; neighbours 6 O at 2.39–2.65 Å
Na ×1 at 0.3333 0.6667 0.6624; neighbours 6 O at 2.34–2.50 Å
Zn ×1 at 0.0000 0.0000 0.6402; neighbours 6 O at 2.03–2.10 Å
Zn ×1 at 0.0000 0.0000 0.1490; neighbours 6 O at 2.00–2.14 Å
Zn ×1 at 0.6667 0.3333 0.6790; neighbours 6 O at 1.98–2.25 Å
Zn ×1 at 0.6667 0.3333 0.1881; neighbours 6 O at 2.05 Å
Zn ×1 at 0.6667 0.3333 0.9842; neighbours 6 O at 2.01–2.13 Å
Zn ×1 at 0.6667 0.3333 0.4867; neighbours 6 O at 1.99–2.16 Å
Zn ×1 at 0.3333 0.6667 0.5233; neighbours 6 O at 2.07 Å
Zn ×1 at 0.3333 0.6667 0.3223; neighbours 6 O at 2.00–2.16 Å
Zn ×1 at 0.3333 0.6667 0.8042; neighbours 6 O at 2.02–2.09 Å
Sn ×1 at 0.0000 0.0000 0.3499; neighbours 6 O at 2.02 Å
Sn ×1 at 0.0000 0.0000 0.8484; neighbours 6 O at 1.98–2.09 Å
Sn ×1 at 0.3333 0.6667 0.0198; neighbours 6 O at 2.02 Å
S ×3 at 0.2985 0.0007 0.2482; neighbours 4 O at 1.45–1.51 Å
S ×3 at 0.2999 0.2951 0.7499; neighbours 4 O at 1.43–1.55 Å
S ×3 at 0.9679 0.3369 0.5848; neighbours 4 O at 1.45–1.48 Å
S ×3 at 0.9624 0.6328 0.0808; neighbours 4 O at 1.43–1.53 Å
S ×3 at 0.6280 0.6695 0.9148; neighbours 4 O at 1.43–1.50 Å
S ×3 at 0.6294 0.9661 0.4161; neighbours 4 O at 1.44–1.53 Å
O ×3 at 0.2244 0.0583 0.3004; neighbours 1 S at 1.51 Å, 1 Sn at 2.02 Å
O ×3 at 0.2267 0.1973 0.8113; neighbours 1 S at 1.55 Å, 1 Sn at 1.98 Å
O ×3 at 0.8287 0.0318 0.7018; neighbours 1 S at 1.43 Å, 1 Zn at 2.10 Å
O ×3 at 0.7954 0.7895 0.1923; neighbours 1 S at 1.45 Å, 1 Zn at 2.00 Å
O ×3 at 0.8953 0.3687 0.6411; neighbours 1 S at 1.47 Å, 1 Zn at 1.98 Å
O ×3 at 0.8640 0.5354 0.1339; neighbours 1 S at 1.43 Å, 1 Zn at 2.07 Å
O ×3 at 0.4391 0.3015 0.0242; neighbours 1 S at 1.46 Å, 1 Zn at 2.01 Å
O ×3 at 0.4800 0.1146 0.5312; neighbours 1 S at 1.45 Å, 1 Zn at 1.99 Å
O ×3 at 0.5539 0.7070 0.9714; neighbours 1 S at 1.50 Å, 1 Sn at 2.02 Å
O ×3 at 0.5400 0.8637 0.4696; neighbours 1 S at 1.44 Å, 1 Zn at 2.08 Å
O ×3 at 0.0983 0.6142 0.3617; neighbours 1 S at 1.46 Å, 1 Zn at 2.00 Å
O ×3 at 0.1416 0.4680 0.8620; neighbours 1 S at 1.43 Å, 1 Zn at 2.09 Å
O ×3 at 0.0633 0.8561 0.4081; neighbours 1 S at 1.53 Å, 1 Sn at 2.02 Å, 1 Na at 2.61 Å
O ×3 at 0.0041 0.1793 0.9146; neighbours 1 S at 1.49 Å, 1 Sn at 2.09 Å, 1 Na at 2.48 Å
O ×3 at 0.9356 0.1481 0.5832; neighbours 1 S at 1.48 Å, 1 Zn at 2.03 Å, 1 Na at 2.38 Å
O ×3 at 0.0266 0.8280 0.0835; neighbours 1 S at 1.46 Å, 1 Zn at 2.14 Å, 1 Na at 2.36 Å
O ×3 at 0.6484 0.1408 0.7523; neighbours 1 S at 1.45 Å, 1 Zn at 2.25 Å, 1 Na at 2.33 Å
O ×3 at 0.6401 0.5062 0.2473; neighbours 1 S at 1.46 Å, 1 Zn at 2.05 Å, 1 Na at 2.56 Å
O ×3 at 0.6267 0.4981 0.9198; neighbours 1 S at 1.45 Å, 1 Zn at 2.13 Å, 1 Na at 2.52 Å
O ×3 at 0.7011 0.1624 0.4216; neighbours 1 S at 1.46 Å, 1 Zn at 2.16 Å, 1 Na at 2.45 Å
O ×3 at 0.3898 0.5205 0.0794; neighbours 1 S at 1.53 Å, 1 Sn at 2.02 Å, 1 Na at 2.65 Å
O ×3 at 0.2994 0.8338 0.5844; neighbours 1 S at 1.47 Å, 1 Zn at 2.07 Å, 1 Na at 2.34 Å
O ×3 at 0.2669 0.8162 0.2572; neighbours 1 S at 1.46 Å, 1 Zn at 2.16 Å, 1 Na at 2.39 Å
O ×3 at 0.2709 0.4521 0.7490; neighbours 1 S at 1.46 Å, 1 Zn at 2.02 Å, 1 Na at 2.50 Å
Volume 455.0 Å³ per formula unit, formation energy −1.749 eV/atom

---

Na3Zn5TaS9O36
Space group P3c1 (No. 158), 108 atoms in the conventional cell
Cell: a = 8.553 Å, c = 21.880 Å
Na ×2 at 0.3333 0.6667 0.5001; neighbours 6 O at 2.36–2.44 Å
Na ×2 at 0.0000 0.0000 0.8312; neighbours 6 O at 2.41–2.43 Å
Na ×2 at 0.6667 0.3333 0.1618; neighbours 6 O at 2.33–2.59 Å
Ta ×2 at 0.6667 0.3333 0.3144; neighbours 6 O at 1.93–1.98 Å
Zn ×2 at 0.3333 0.6667 0.3517; neighbours 6 O at 2.02–2.10 Å
Zn ×2 at 0.3333 0.6667 0.6418; neighbours 6 O at 2.06–2.11 Å
Zn ×2 at 0.0000 0.0000 0.6771; neighbours 6 O at 1.98–2.17 Å
Zn ×2 at 0.0000 0.0000 0.9856; neighbours 6 O at 2.00–2.22 Å
Zn ×2 at 0.6667 0.3333 0.0264; neighbours 6 O at 2.05 Å
S ×6 at 0.6301 0.6728 0.2510; neighbours 4 O at 1.44–1.55 Å
S ×6 at 0.2977 0.9957 0.5817; neighbours 4 O at 1.46–1.48 Å
S ×6 at 0.9633 0.3328 0.9197; neighbours 4 O at 1.43–1.55 Å
O ×6 at 0.5505 0.6876 0.3078; neighbours 1 S at 1.45 Å, 1 Zn at 2.02 Å
O ×6 at 0.1202 0.6393 0.6979; neighbours 1 S at 1.44 Å, 1 Zn at 2.11 Å
O ×6 at 0.1897 0.9698 0.6364; neighbours 1 S at 1.46 Å, 1 Zn at 1.98 Å
O ×6 at 0.7778 0.9741 0.0252; neighbours 1 S at 1.47 Å, 1 Zn at 2.00 Å
O ×6 at 0.8702 0.3432 0.9727; neighbours 1 S at 1.43 Å, 1 Zn at 2.07 Å
O ×6 at 0.4779 0.3326 0.3628; neighbours 1 S at 1.55 Å, 1 Ta at 1.93 Å
O ×6 at 0.3516 0.4920 0.4148; neighbours 1 S at 1.45 Å, 1 Zn at 2.10 Å, 1 Na at 2.44 Å
O ×6 at 0.3556 0.8601 0.5809; neighbours 1 S at 1.47 Å, 1 Zn at 2.06 Å, 1 Na at 2.36 Å
O ×6 at 0.0094 0.8225 0.7460; neighbours 1 S at 1.45 Å, 1 Zn at 2.17 Å, 1 Na at 2.43 Å
O ×6 at 0.9672 0.1659 0.9145; neighbours 1 S at 1.45 Å, 1 Zn at 2.22 Å, 1 Na at 2.41 Å
O ×6 at 0.7195 0.1777 0.0848; neighbours 1 S at 1.48 Å, 1 Zn at 2.05 Å, 1 Na at 2.33 Å
O ×6 at 0.6495 0.5031 0.2572; neighbours 1 S at 1.55 Å, 1 Ta at 1.98 Å, 1 Na at 2.59 Å
Volume 693.1 Å³ per formula unit, formation energy −1.823 eV/atom

---

Na9Zn11TaS18O72
Space group P1 (No. 1), 111 atoms in the conventional cell
Cell: a = 8.618 Å, b = 8.621 Å, c = 21.753 Å, α = 90.18 °, β = 90.09 °, γ = 119.95 °
Na: neighbours 6 to 9 O at 2.28–3.05 Å
Ta: neighbours 6 O at 1.95 Å
Zn: neighbours 6 O at 1.97–2.27 Å
S: neighbours 4 O at 1.43–1.57 Å
O: neighbours 1 S at 1.43–1.57 Å, 0 to 1 Zn at 1.97–2.27 Å, 0 to 2 Na at 2.28–3.05 Å, 0 to 1 Ta at 1.95 Å
Volume 1400.3 Å³ per formula unit, formation energy −1.830 eV/atom

Crystal structures (±0.04 eV/atom)

### Na2ThS3O18
Space group P2_1/c (No. 14), 96 atoms in the conventional cell
Cell: a = 5.191 Å, b = 17.272 Å, c = 16.181 Å, β = 101.39 °
Na ×4 at 0.2069 0.7956 0.9645
Na ×4 at 0.9656 0.8996 0.5789
Th ×4 at 0.4079 0.5922 0.7235
S ×4 at 0.1176 0.9439 0.7988
S ×4 at 0.8184 0.6987 0.6053
S ×4 at 0.0113 0.6110 0.8861
O ×4 at 0.3165 0.0071 0.8238
O ×4 at 0.5485 0.8282 0.4937
O ×4 at 0.1493 0.9117 0.7189
O ×4 at 0.0165 0.0341 0.5812
O ×4 at 0.2348 0.5402 0.5465
O ×4 at 0.1403 0.8884 0.8660
O ×4 at 0.4295 0.7627 0.7706
O ×4 at 0.8553 0.9840 0.7875
O ×4 at 0.4608 0.9809 0.6567
O ×4 at 0.7285 0.9742 0.9723
O ×4 at 0.7810 0.6296 0.8177
O ×4 at 0.8340 0.6798 0.5195
O ×4 at 0.0267 0.6541 0.6644
O ×4 at 0.8468 0.7801 0.6251
O ×4 at 0.6186 0.8028 0.7960
O ×4 at 0.5589 0.6708 0.6225
O ×4 at 0.2480 0.6151 0.8468
O ×4 at 0.0341 0.6693 0.9520
Volume 355.5 Å³ per formula unit, formation energy -1.425 eV/atom

---

### Na2TiS2O
Space group P2_1/c (No. 14), 24 atoms in the conventional cell
Cell: a = 6.813 Å, b = 13.519 Å, c = 5.733 Å, β = 113.40 °
Na ×4 at 0.3954 0.6391 0.4548
Na ×4 at 0.2126 0.0579 0.3509
Ti ×4 at 0.0212 0.6830 0.8386
S ×4 at 0.1921 0.4430 0.3527
S ×4 at 0.3637 0.6433 0.9429
O ×4 at 0.0203 0.2929 0.8653
Volume 121.1 Å³ per formula unit, formation energy -1.890 eV/atom

---

### Na6Zn7TiS12O48
Space group P1 (No. 1), 222 atoms in the conventional cell
Cell: a = 8.605 Å, b = 14.929 Å, c = 21.601 Å, α = 90.01 °, β = 90.21 °, γ = 90.09 °
Na: neighbours 6 to 10 O at 2.30–3.03 Å
Ti: neighbours 6 O at 1.88–2.00 Å
Zn: neighbours 6 O at 1.97–2.32 Å
S: neighbours 4 O at 1.44–1.52 Å
O: neighbours 1 S at 1.44–1.52 Å, 0 to 1 Zn at 1.97–2.32 Å, 0 to 3 Na at 2.30–3.03 Å, 0 to 1 Ti at 1.88–2.00 Å
Volume 925.0 Å³ per formula unit, formation energy -1.853 eV/atom

---

### Na2Zn5Ti3S12O48
Space group P1 (No. 1), 210 atoms in the conventional cell
Cell: a = 8.358 Å, b = 14.478 Å, c = 22.014 Å, α = 89.92 °, β = 89.91 °, γ = 89.85 °
Na: neighbours 6 O at 2.34–2.73 Å
Ti: neighbours 6 O at 1.85–2.04 Å
Zn: neighbours 6 O at 1.99–2.19 Å
S: neighbours 4 O at 1.43–1.54 Å
O: neighbours 1 S at 1.43–1.54 Å, 0 to 1 Zn at 1.99–2.19 Å, 0 to 1 Ti at 1.85–2.04 Å, 0 to 1 Na at 2.34–2.73 Å
Volume 887.9 Å³ per formula unit, formation energy -1.869 eV/atom

---

### Na2Zn3TiS6O24
Space group P3 (No. 143), 108 atoms in the conventional cell
Cell: a = 8.427 Å, c = 21.990 Å
Na ×1 at 0.3333 0.6667 0.5015
Na ×1 at 0.3333 0.6667 0.0042
Na ×1 at 0.0000 0.0000 0.8334
Na ×1 at 0.0000 0.0000 0.3396
Na ×1 at 0.6667 0.3333 0.1754
Na ×1 at 0.6667 0.3333 0.6657
Ti ×1 at 0.3333 0.6667 0.3515
Ti ×1 at 0.3333 0.6667 0.8484
Ti ×1 at 0.6667 0.3333 0.0180
Zn ×1 at 0.3333 0.6667 0.6378
Zn ×1 at 0.3333 0.6667 0.1516
Zn ×1 at 0.0000 0.0000 0.6802
Zn ×1 at 0.0000 0.0000 0.1895
Zn ×1 at 0.0000 0.0000 0.9846
Zn ×1 at 0.0000 0.0000 0.4891
Zn ×1 at 0.6667 0.3333 0.5242
Zn ×1 at 0.6667 0.3333 0.3198
Zn ×1 at 0.6667 0.3333 0.8099
S ×3 at 0.6307 0.6690 0.2492
S ×3 at 0.6285 0.9571 0.7484
S ×3 at 0.3034 0.0066 0.5860
S ×3 at 0.2961 0.2987 0.0816
S ×3 at 0.9609 0.3363 0.9143
S ×3 at 0.9620 0.6314 0.4161
O ×3 at 0.5405 0.7093 0.3007
O ×3 at 0.5171 0.8585 0.8063
O ×3 at 0.1309 0.6483 0.6963
O ×3 at 0.1300 0.4481 0.1919
O ×3 at 0.2299 0.0322 0.6436
O ×3 at 0.2170 0.1952 0.1364
O ×3 at 0.7698 0.9467 0.0286
O ×3 at 0.8216 0.7758 0.5334
O ×3 at 0.8768 0.3784 0.9673
O ×3 at 0.8827 0.5215 0.4696
O ×3 at 0.4328 0.2759 0.3628
O ×3 at 0.4643 0.1290 0.8587
O ×3 at 0.3849 0.5165 0.4030
O ×3 at 0.3314 0.8451 0.9136
O ×3 at 0.2668 0.8161 0.5812
O ×3 at 0.3626 0.4940 0.0872
O ×3 at 0.0572 0.8495 0.7533
O ×3 at 0.9823 0.1750 0.2519
O ×3 at 0.9517 0.1609 0.9225
O ×3 at 0.0287 0.8261 0.4241
O ×3 at 0.7196 0.1845 0.0697
O ×3 at 0.6302 0.4976 0.5865
O ×3 at 0.6035 0.4844 0.2554
O ×3 at 0.6685 0.1456 0.7522
Volume 450.8 Å³ per formula unit, formation energy -1.863 eV/atom
Same arrangement of atoms: Na2Mg3GeS6O24, Na2Mg3ZrS6O24, Na2Mg3SnS6O24, Na2Zn3HfS6O24

---

### NaTmS2O8
Space group P2_1/m (No. 11), 24 atoms in the conventional cell
Cell: a = 4.619 Å, b = 6.813 Å, c = 9.488 Å, β = 97.17 °
Na ×2 at 0.3695 0.7500 0.6509
Tm ×2 at 0.6479 0.2500 0.8208
S ×2 at 0.8620 0.7500 0.9275
S ×2 at 0.1628 0.2500 0.5903
O ×2 at 0.1678 0.2500 0.4387
O ×2 at 0.8569 0.2500 0.6209
O ×4 at 0.2629 0.0761 0.1467
O ×2 at 0.1822 0.7500 0.9367
O ×2 at 0.7974 0.7500 0.0778
O ×4 at 0.6817 0.5795 0.3381
Volume 148.1 Å³ per formula unit, formation energy -2.349 eV/atom